## Crystal structures (calculated, machine-learned potential, ±3 kJ/mol per atom)

Ta4S9Br8
Space group I4mm (No. 107), 42 atoms in the conventional cell
Cell: a = 12.698 Å, c = 6.913 Å
Ta ×8 at 0.6836 0.5000 0.4327
S ×8 at 0.3022 0.3022 0.4297
S ×8 at 0.8652 0.1348 0.1790
S ×2 at 0.0000 0.0000 0.8181
Br ×8 at 0.2660 0.5000 0.0858
Br ×8 at 0.8609 0.5000 0.5804
Volume 557.4 Å³ per formula unit, formation energy -1801 kJ/mol

TeS7Br2
Space group Pnma (No. 62), 40 atoms in the conventional cell
Cell: a = 9.329 Å, b = 8.783 Å, c = 13.248 Å
Te ×4 at 0.3094 0.2500 0.4070
S ×8 at 0.1719 0.0369 0.4788
S ×8 at 0.2658 0.9645 0.6081
S ×8 at 0.1519 0.0650 0.7250
S ×4 at 0.2676 0.2500 0.7756
Br ×4 at 0.5007 0.2500 0.5458
Br ×4 at 0.0706 0.2500 0.2914
Volume 271.4 Å³ per formula unit, formation energy -86 kJ/mol

Tl6SBr4
Space group P4/mnc (No. 128), 22 atoms in the conventional cell
Cell: a = 8.575 Å, c = 9.260 Å
Tl ×8 at 0.1786 0.3846 0.5000
Tl ×4 at 0.5000 0.5000 0.8050
S ×2 at 0.5000 0.5000 0.5000
Br ×8 at 0.6624 0.8376 0.7500
Volume 340.5 Å³ per formula unit, formation energy -754 kJ/mol

V4S9Br4
Space group P4/nmm (No. 129), 34 atoms in the conventional cell, origin choice 2
Cell: a = 10.838 Å, c = 6.935 Å
V ×8 at 0.8876 0.8876 0.3784
S ×8 at 0.2500 0.0368 0.8604
S ×8 at 0.0595 0.7500 0.3891
S ×2 at 0.7500 0.7500 0.5309
Br ×8 at 0.5512 0.5512 0.7261
Volume 407.3 Å³ per formula unit, formation energy -1343 kJ/mol

YbSBr
Space group C2/m (No. 12), 12 atoms in the conventional cell
Cell: a = 7.118 Å, b = 4.885 Å, c = 9.366 Å, β = 96.14 °
Yb ×4 at 0.2710 0.0000 0.2015
S ×4 at 0.5000 0.2188 0.0000
Br ×4 at 0.3258 0.0000 0.6472
Volume 80.9 Å³ per formula unit, formation energy -527 kJ/mol

Sb2Br9
Space group P-3m1 (No. 164), 11 atoms in the conventional cell
Cell: a = 7.368 Å, c = 9.126 Å
Sb ×2 at 0.3333 0.6667 0.1920
Br ×3 at 0.0000 0.5000 0.0000
Br ×6 at 0.1660 0.8340 0.3286
Volume 429.0 Å³ per formula unit, formation energy -342 kJ/mol